Crystal structure (computed, ±0.7 kcal/mol per atom)

MgSn2O4
Space group Cm (No. 8), 84 atoms in the conventional cell
Cell: a = 10.825 Å, b = 6.186 Å, c = 18.289 Å, β = 96.17 °
Mg ×2 at 0.1361 0.0000 0.8759; neighbours 5 O at 1.99–2.36 Å
Mg ×2 at 0.3625 0.5000 0.6361; neighbours 4 O at 2.01–2.08 Å
Mg ×2 at 0.1151 0.5000 0.8209; neighbours 6 O at 2.07–2.15 Å
Mg ×2 at 0.2317 0.0000 0.3179; neighbours 4 O at 2.02–2.11 Å
Mg ×2 at 0.0040 0.0000 0.4952; neighbours 6 O at 2.04–2.29 Å
Mg ×2 at 0.3752 0.0000 0.1781; neighbours 6 O at 2.06–2.25 Å
Sn ×4 at 0.3667 0.2514 0.8229; neighbours 6 O at 1.99–2.16 Å
Sn ×2 at 0.0191 0.5000 0.6209; neighbours 4 O at 2.12–2.92 Å
Sn ×2 at 0.4936 0.0000 0.9737; neighbours 3 O at 2.23 Å
Sn ×4 at 0.2505 0.7525 0.4991; neighbours 6 O at 2.00–2.17 Å
Sn ×2 at 0.3899 0.5000 0.2988; neighbours 4 O at 2.12–2.91 Å
Sn ×4 at 0.1234 0.2509 0.1781; neighbours 6 O at 2.03–2.15 Å
Sn ×2 at 0.1223 0.0000 0.7008; neighbours 4 O at 2.04–2.80 Å
Sn ×2 at 0.0021 0.5000 0.3799; neighbours 4 O at 2.05–2.78 Å
Sn ×2 at 0.3613 0.5000 0.0650; neighbours 3 O at 2.05–2.13 Å
O ×4 at 0.0340 0.7364 0.8877; neighbours 2 Mg at 1.99–2.15 Å, 2 Sn at 2.06–2.23 Å
O ×2 at 0.4291 0.0000 0.7658; neighbours 3 Sn at 2.03–2.92 Å, 1 Mg at 2.15 Å
O ×2 at 0.3200 0.0000 0.8964; neighbours 1 Mg at 1.99 Å, 3 Sn at 2.15–2.23 Å
O ×4 at 0.4166 0.7387 0.5701; neighbours 2 Mg at 2.03–2.29 Å, 2 Sn at 2.10 Å
O ×2 at 0.4170 0.5000 0.7486; neighbours 1 Mg at 2.08 Å, 3 Sn at 2.16–2.47 Å
O ×2 at 0.3228 0.5000 0.4489; neighbours 3 Sn at 2.01–2.91 Å, 1 Mg at 2.05 Å
O ×4 at 0.1856 0.7780 0.7781; neighbours 2 Sn at 2.04 Å, 2 Mg at 2.07–2.36 Å
O ×2 at 0.2959 0.5000 0.8737; neighbours 2 Sn at 1.99 Å, 1 Mg at 2.09 Å
O ×2 at 0.1996 0.5000 0.5724; neighbours 1 Mg at 2.01 Å, 3 Sn at 2.17–2.23 Å
O ×4 at 0.2873 0.2333 0.2516; neighbours 2 Mg at 2.02–2.25 Å, 2 Sn at 2.11 Å
O ×2 at 0.3041 0.0000 0.4297; neighbours 1 Mg at 2.11 Å, 3 Sn at 2.11–2.42 Å
O ×4 at 0.0799 0.2548 0.4448; neighbours 2 Sn at 2.00–2.05 Å, 1 Mg at 2.04 Å
O ×2 at 0.1962 0.0000 0.1257; neighbours 2 Sn at 2.03 Å, 1 Mg at 2.07 Å
O ×2 at 0.1848 0.0000 0.5563; neighbours 3 Sn at 2.03–2.80 Å, 1 Mg at 2.15 Å
O ×2 at 0.0707 0.0000 0.2500; neighbours 1 Mg at 2.03 Å, 3 Sn at 2.15–2.24 Å
O ×2 at 0.1991 0.5000 0.1216; neighbours 3 Sn at 2.07–2.13 Å
O ×4 at 0.4497 0.2532 0.1243; neighbours 2 Sn at 2.03–2.05 Å, 1 Mg at 2.06 Å
O ×2 at 0.0556 0.5000 0.2344; neighbours 3 Sn at 2.03–2.78 Å, 1 Mg at 2.11 Å
Volume 101.5 Å³ per formula unit, formation energy -324 kcal/mol